Relaxed crystal structure (computed, ±1.2 kcal/mol per atom)

Sc2AgPb
Space group P4/mmm (No. 123), 4 atoms in the conventional cell
Cell: a = 4.645 Å, c = 3.935 Å
Sc ×2; neighbours 4 Pb at 3.04 Å, 4 Ag at 3.04 Å, 6 Sc at 3.28–3.93 Å
Ag ×1; neighbours 8 Sc at 3.04 Å, 4 Pb at 3.28 Å
Pb ×1; neighbours 8 Sc at 3.04 Å, 4 Ag at 3.28 Å
Volume 84.9 Å³ per formula unit, formation energy -36 kcal/mol